## Relaxed crystal structures (computed, ±0.03 eV per atom)

Mo9O26
Space group C2/c (No. 15), 280 atoms in the conventional cell
Cell: a = 29.092 Å, b = 8.017 Å, c = 16.766 Å, β = 95.57 °
Mo ×8 at 0.9763 0.2049 0.0839
Mo ×8 at 0.7504 0.2072 0.7515
Mo ×8 at 0.8611 0.2027 0.1626
Mo ×8 at 0.5827 0.2913 0.1338
Mo ×8 at 0.5824 0.2037 0.6313
Mo ×8 at 0.5231 0.7949 0.9176
Mo ×8 at 0.6941 0.2069 0.0433
Mo ×8 at 0.6402 0.2074 0.3402
Mo ×8 at 0.8048 0.2068 0.4540
O ×8 at 0.6880 0.0014 0.5295
O ×8 at 0.6068 0.7687 0.7326
O ×8 at 0.5394 0.2610 0.5306
O ×8 at 0.7794 0.2822 0.8527
O ×8 at 0.6639 0.7229 0.9398
O ×8 at 0.8076 0.7634 0.7072
O ×8 at 0.9604 0.2376 0.9689
O ×8 at 0.6060 0.7801 0.2338
O ×8 at 0.5769 0.2354 0.3778
O ×8 at 0.9805 0.2615 0.8327
O ×8 at 0.9782 0.5069 0.5721
O ×8 at 0.7522 0.9980 0.7661
O ×8 at 0.5771 0.2445 0.8783
O ×8 at 0.7800 0.7191 0.8539
O ×8 at 0.6338 0.2600 0.0826
O ×8 at 0.9759 0.9920 0.0844
O ×8 at 0.6933 0.2537 0.2946
O ×8 at 0.8697 0.0055 0.6749
O ×8 at 0.6423 0.9959 0.3482
O ×8 at 0.9205 0.4930 0.8817
O ×8 at 0.6641 0.7148 0.4397
O ×8 at 0.5193 0.7513 0.1670
O ×8 at 0.8670 0.2434 0.4171
O ×8 at 0.9194 0.9957 0.8597
O ×4 at 0.7500 0.7500 0.5000
O ×8 at 0.8019 0.9966 0.4425
O ×4 at 0.7500 0.7500 0.0000
Volume 486.5 Å³ per formula unit, formation energy −68.48 eV per formula unit

Mo5O14
Space group P2_1/c (No. 14), 76 atoms in the conventional cell
Cell: a = 6.675 Å, b = 5.421 Å, c = 31.306 Å, β = 101.59 °
Mo ×4 at 0.3193 0.2694 0.2273
Mo ×4 at 0.9544 0.7667 0.1803
Mo ×4 at 0.5821 0.2750 0.1313
Mo ×4 at 0.2077 0.7603 0.0818
Mo ×4 at 0.8353 0.2835 0.0346
O ×4 at 0.4864 0.5360 0.2480
O ×4 at 0.8130 0.7691 0.2241
O ×4 at 0.1386 0.9973 0.2025
O ×4 at 0.1080 0.5000 0.1980
O ×4 at 0.4433 0.2689 0.1738
O ×4 at 0.7261 0.5470 0.1448
O ×4 at 0.2931 0.7415 0.5201
O ×4 at 0.0223 0.4428 0.5495
O ×4 at 0.9553 0.9245 0.5419
O ×4 at 0.6580 0.2359 0.5691
O ×4 at 0.3949 0.5210 0.6008
O ×4 at 0.3397 0.0191 0.5943
O ×4 at 0.0649 0.7300 0.6232
O ×4 at 0.7676 0.4497 0.6506
Volume 277.4 Å³ per formula unit, formation energy −37.16 eV per formula unit

MoO4
Space group C2/m (No. 12), 20 atoms in the conventional cell
Cell: a = 13.608 Å, b = 3.769 Å, c = 6.842 Å, β = 92.23 °
Mo ×4 at 0.7323 0.5000 0.6973
O ×4 at 0.3127 0.0000 0.8906
O ×4 at 0.2540 0.0000 0.3920
O ×4 at 0.4697 0.0000 0.5626
O ×4 at 0.6186 0.5000 0.7835
Volume 87.7 Å³ per formula unit, formation energy −7.39 eV per formula unit